Polymorphs of FeBO3 (computed, ±3 kJ/mol)

1) P6_3/m, 51.6 Å³ per formula unit, relative energy 58.4 kJ/mol
   Fe: 6 O at 2.01 Å, 2 Fe at 2.66 Å
   B: 3 O at 1.38 Å
   O: 1 B at 1.38 Å, 2 Fe at 2.01 Å

2) R-3c, 44.1 Å³ per formula unit, relative energy 0.0 kJ/mol
   Fe: 6 O at 2.02 Å
   B: 3 O at 1.38 Å
   O: 1 B at 1.38 Å, 2 Fe at 2.02 Å

3) P6_3/mmc, 56.7 Å³ per formula unit, relative energy 75.5 kJ/mol
   Fe: 6 O at 2.00 Å
   B: 3 O at 1.37 Å
   O: 1 B at 1.37 Å, 2 Fe at 2.00 Å

4) P2_1/c, 47.4 Å³ per formula unit, relative energy 37.1 kJ/mol
   Fe: 6 O at 1.86–2.24 Å
   B: 3 O at 1.32–1.42 Å
   O: 0 to 2 B at 1.32–1.42 Å, 0 to 3 Fe at 1.86–2.24 Å


Polymorphs of FeBi25O39 (±10 kcal/mol)

a) P1, 1040.5 Å³ per formula unit, energy above the lowest 0.0 kcal/mol; a = 8.787 Å, b = 8.823 Å, c = 14.262 Å, α = 90.5 °, β = 90.4 °, γ = 109.8 °
   Fe: 4 O at 1.87–1.89 Å
   Bi: 3 to 5 O at 2.05–2.81 Å
   O: 3 to 4 Bi at 2.05–2.81 Å, 0 to 1 Fe at 1.87–1.89 Å
b) R3, 1038.0 Å³ per formula unit, energy above the lowest 2.3 kcal/mol; a = 14.391 Å, c = 17.364 Å
   Fe: 4 O at 1.88–1.89 Å
   Bi: 3 to 5 O at 2.05–2.77 Å
   O: 3 to 4 Bi at 2.05–2.77 Å, 0 to 1 Fe at 1.88–1.89 Å


Polymorphs of FeBi25O40 (±40 kJ/mol)

a) P1, 1059.1 Å³ per formula unit, relative energy 100.0 kJ/mol; a = 8.799 Å, b = 8.898 Å, c = 14.397 Å, α = 89.9 °, β = 90.0 °, γ = 70.0 °
   Fe: 4 O at 1.70–1.73 Å
   Bi: 4 to 6 O at 2.05–2.92 Å
   O: 3 to 4 Bi at 2.05–2.92 Å, 0 to 1 Fe at 1.70–1.73 Å
b) P23, 1045.1 Å³ per formula unit, relative energy 0.0 kJ/mol; a = 10.148 Å
   Fe: 4 O at 1.89 Å
   Bi: 4 to 5 O at 1.98–2.60 Å
   O: 3 to 4 Bi at 1.98–2.60 Å, 0 to 1 Fe at 1.89 Å


Polymorphs of FeBi2TiO6 (±1.5 kcal/mol)

1) P1, 127.0 Å³ per formula unit, relative energy 0.0 kcal/mol
   Ti: 6 O at 1.84–2.14 Å
   Fe: 6 O at 1.99–2.33 Å
   Bi: 6 O at 2.15–2.68 Å
   O: 1 Fe at 1.99–2.33 Å, 1 Ti at 1.84–2.14 Å, 2 Bi at 2.15–2.68 Å
2) P1, 161.9 Å³ per formula unit, relative energy 103.4 kcal/mol
   Ti: 5 O at 1.77–2.37 Å
   Fe: 4 O at 1.98–2.03 Å
   Bi: 4 to 5 O at 2.16–2.70 Å
   O: 0 to 1 O at 1.48 Å, 1 to 2 Bi at 2.16–2.70 Å, 0 to 1 Ti at 1.77–2.37 Å, 0 to 1 Fe at 1.98–2.03 Å